## Crystal structure (calculated, ±0.03 eV per atom)

Cd2SeS
Space group P3m1 (No. 156), 4 atoms in the conventional cell
Cell: a = 4.205 Å, c = 6.855 Å
Cd ×1 at 0.0000 0.0000 0.4900; neighbours 1 S at 2.53 Å, 3 Se at 2.60 Å
Cd ×1 at 0.6667 0.3333 0.0100; neighbours 3 S at 2.55 Å, 1 Se at 2.63 Å
Se ×1 at 0.6667 0.3333 0.6264; neighbours 4 Cd at 2.60–2.63 Å
S ×1 at 0.0000 0.0000 0.1216; neighbours 4 Cd at 2.53–2.55 Å
Volume 105.0 Å³ per formula unit, formation energy -3.08 eV per formula unit
Same arrangement of atoms: Li2IBr, BeSiN2, Cd2TeSe, MgZnO2